Mixtures of solids and their lowest-energy products at 0 K (computed)

3 PbF2 + 2 Sm -> 3 Pb + 2 SmF3   −327 ± 5 kcal/mol
6 HBr + 2 Nd -> 3 H2 + 2 NdBr3   −322 ± 17 kcal/mol
SrCl2 + Mn: no products of lower energy found
NdCl3 + Zn: no products of lower energy found
Bi2Te3 + SrTe: no products of lower energy found
CsI + IrI3: no products of lower energy found

PbF2 + CeF4: no products of lower energy found
Bi2S3 + 2 La → 2 Bi + La2S3   -253 ± 6 kcal/mol
9 SnF2 + WF6 → W + 3 Sn3F8   -33 ± 15 kcal/mol

2 PbF2 + Hf = 2 Pb + HfF4   -6.19 ± 0.14 eV
MgTe + PuTe2: no products of lower energy found
BaI2 + Cr: no products of lower energy found
ZrO2 + Pm2O3: no products of lower energy found
YF3 + 3 Li = Y + 3 LiF   -1.30 ± 0.14 eV
CrF3 + Cu: no products of lower energy found
BF3 + CeF3: no products of lower energy found
PtI4 + CaI2: no products of lower energy found
GaF3 + BaF2 = BaGaF5   -0.50 ± 0.05 eV
EuBr2 + Zr: no products of lower energy found